Relaxed crystal structure (calculated, from a machine-learned potential, ±0.03 eV/atom)

### NiTa2Se7
Space group C2/m (No. 12), 40 atoms in the conventional cell
Cell: a = 13.905 Å, b = 3.474 Å, c = 18.612 Å, β = 108.97 °
Ta ×4 at 0.1551 0.0000 0.3993; neighbours 8 Se at 2.60–2.73 Å
Ta ×4 at 0.7281 0.5000 0.0903; neighbours 6 Se at 2.47–2.73 Å
Ni ×4 at 0.6912 0.0000 0.2083; neighbours 6 Se at 2.39–2.75 Å
Se ×4 at 0.8643 0.5000 0.0128; neighbours 3 Ta at 2.60–2.73 Å
Se ×4 at 0.0649 0.5000 0.2952; neighbours 1 Se at 2.51 Å, 2 Ta at 2.60 Å, 1 Ni at 2.75 Å
Se ×4 at 0.5815 0.5000 0.1379; neighbours 2 Ni at 2.40 Å, 1 Ta at 2.47 Å
Se ×4 at 0.8466 0.0000 0.1724; neighbours 1 Ni at 2.46 Å, 2 Ta at 2.54 Å
Se ×4 at 0.0223 0.5000 0.4165; neighbours 1 Se at 2.51 Å, 2 Ta at 2.63 Å
Se ×4 at 0.8045 0.0000 0.4476; neighbours 3 Ta at 2.63–2.72 Å
Se ×4 at 0.7601 0.5000 0.2984; neighbours 2 Ni at 2.39 Å, 1 Ta at 2.73 Å
Volume 212.6 Å³ per formula unit, formation energy -0.701 eV/atom

* * *

Relaxed crystal structure (±3 kJ/mol per atom)

Ni2TaTeSe
Space group Pnma (No. 62), 20 atoms in the conventional cell
Cell: a = 6.428 Å, b = 3.517 Å, c = 16.241 Å
Ta ×4 at 0.9053 0.2500 0.7211; neighbours 2 Se at 2.65 Å, 8 Ni at 2.69–2.72 Å, 3 Te at 2.96–3.80 Å
Ni ×4 at 0.5995 0.7500 0.6793; neighbours 1 Se at 2.36 Å, 2 Te at 2.54 Å, 4 Ta at 2.70–2.72 Å
Ni ×4 at 0.7887 0.2500 0.3206; neighbours 1 Se at 2.36 Å, 2 Te at 2.53 Å, 4 Ta at 2.69–2.72 Å
Te ×4 at 0.9042 0.2500 0.9031; neighbours 4 Ni at 2.53 Å, 3 Ta at 2.96–3.80 Å
Se ×4 at 0.9058 0.7500 0.5991; neighbours 2 Ni at 2.36 Å, 2 Ta at 2.65 Å
Volume 91.8 Å³ per formula unit, formation energy -260 kJ/mol